## Crystal structures (computed, machine-learned potential, ±3 kJ/mol per atom)

Na6Sc4Si5Ge4S7O48
Space group P1 (No. 1), 222 atoms in the conventional cell
Cell: a = 8.598 Å, b = 14.721 Å, c = 21.936 Å, α = 90.93 °, β = 90.22 °, γ = 90.13 °
Na: neighbours 6 to 9 O at 2.20–3.03 Å
Sc: neighbours 6 to 7 O at 1.89–2.80 Å
Si: neighbours 4 O at 1.56–1.68 Å
Ge: neighbours 4 to 6 O at 1.70–2.23 Å
S: neighbours 4 O at 1.42–1.53 Å
O: neighbours 0 to 1 S at 1.42–1.53 Å, 0 to 1 Sc at 1.89–2.80 Å, 0 to 2 Na at 2.20–3.03 Å, 0 to 1 Ge at 1.70–2.23 Å, 0 to 1 Si at 1.56–1.68 Å
Volume 925.3 Å³ per formula unit, formation energy −16786 kJ/mol

---

K2MgSe2O14
Space group P1 (No. 1), 38 atoms in the conventional cell
Cell: a = 5.929 Å, b = 8.620 Å, c = 11.636 Å, α = 90.01 °, β = 90.01 °, γ = 93.10 °
K ×1 at 0.8752 0.8984 0.3185; neighbours 10 O at 2.68–3.17 Å
K ×1 at 0.1247 0.6030 0.8188; neighbours 10 O at 2.67–3.19 Å
K ×1 at 0.1255 0.1028 0.6818; neighbours 10 O at 2.67–3.18 Å
K ×1 at 0.8745 0.3987 0.1821; neighbours 10 O at 2.68–3.17 Å
Mg ×1 at 0.5022 0.4997 0.5008; neighbours 4 O at 1.96–2.02 Å
Mg ×1 at 0.5013 0.9997 0.9995; neighbours 4 O at 1.96–2.02 Å
Se ×1 at 0.3152 0.1515 0.3898; neighbours 4 O at 1.61–1.80 Å
Se ×1 at 0.6865 0.3494 0.8897; neighbours 4 O at 1.61–1.80 Å
Se ×1 at 0.6881 0.8492 0.6105; neighbours 4 O at 1.61–1.80 Å
Se ×1 at 0.3138 0.6517 0.1103; neighbours 4 O at 1.61–1.80 Å
O ×1 at 0.5940 0.1475 0.3297; neighbours 1 O at 1.44 Å, 1 Se at 1.80 Å, 2 K at 2.79–3.17 Å
O ×1 at 0.4067 0.3547 0.8310; neighbours 1 O at 1.44 Å, 1 Se at 1.80 Å, 2 K at 2.79–3.18 Å
O ×1 at 0.4081 0.8546 0.6689; neighbours 1 O at 1.44 Å, 1 Se at 1.80 Å, 2 K at 2.79–3.19 Å
O ×1 at 0.5927 0.6476 0.1702; neighbours 1 O at 1.44 Å, 1 Se at 1.80 Å, 2 K at 2.79–3.17 Å
O ×1 at 0.3577 0.2827 0.4897; neighbours 1 Se at 1.63 Å, 1 Mg at 2.02 Å, 1 K at 3.01 Å
O ×1 at 0.6468 0.2164 0.9885; neighbours 1 Se at 1.63 Å, 1 Mg at 2.02 Å, 1 K at 3.02 Å
O ×1 at 0.6492 0.7159 0.5118; neighbours 1 Se at 1.63 Å, 1 Mg at 2.02 Å, 1 K at 3.02 Å
O ×1 at 0.3556 0.7831 0.0105; neighbours 1 Se at 1.63 Å, 1 Mg at 2.02 Å, 1 K at 3.01 Å
O ×1 at 0.1426 0.1959 0.2902; neighbours 1 Se at 1.61 Å, 2 K at 2.73–2.96 Å
O ×1 at 0.8572 0.3069 0.7886; neighbours 1 Se at 1.61 Å, 2 K at 2.73–2.95 Å
O ×1 at 0.8584 0.8072 0.7119; neighbours 1 Se at 1.61 Å, 2 K at 2.73–2.95 Å
O ×1 at 0.1414 0.6958 0.2101; neighbours 1 Se at 1.61 Å, 2 K at 2.73–2.96 Å
O ×1 at 0.2537 0.9854 0.4480; neighbours 1 Se at 1.61 Å, 2 K at 2.77–3.01 Å
O ×1 at 0.7489 0.5145 0.9492; neighbours 1 Se at 1.61 Å, 2 K at 2.77–3.00 Å
O ×1 at 0.7505 0.0142 0.5508; neighbours 1 Se at 1.61 Å, 2 K at 2.77–2.99 Å
O ×1 at 0.2521 0.4857 0.0520; neighbours 1 Se at 1.61 Å, 2 K at 2.77–3.01 Å
O ×1 at 0.4415 0.5040 0.6667; neighbours 1 O at 1.42 Å, 1 Mg at 1.96 Å, 1 K at 2.75 Å
O ×1 at 0.5563 0.9973 0.1660; neighbours 1 O at 1.42 Å, 1 Mg at 1.96 Å, 1 K at 2.76 Å
O ×1 at 0.5539 0.4978 0.3340; neighbours 1 O at 1.42 Å, 1 Mg at 1.96 Å, 1 K at 2.77 Å
O ×1 at 0.4438 0.0034 0.8334; neighbours 1 O at 1.42 Å, 1 Mg at 1.96 Å, 1 K at 2.75 Å
O ×1 at 0.5813 0.6536 0.2940; neighbours 2 O at 1.42–1.44 Å, 2 K at 2.68–3.16 Å
O ×1 at 0.4165 0.8479 0.7927; neighbours 2 O at 1.42–1.44 Å, 2 K at 2.67–3.14 Å
O ×1 at 0.4155 0.3483 0.7071; neighbours 2 O at 1.42–1.44 Å, 2 K at 2.67–3.15 Å
O ×1 at 0.5824 0.1533 0.2059; neighbours 2 O at 1.42–1.44 Å, 2 K at 2.68–3.16 Å
O ×1 at 0.0581 0.5387 0.4740; neighbours 1 O at 1.20 Å
O ×1 at 0.9351 0.9521 0.9771; neighbours 1 O at 1.20 Å
O ×1 at 0.9300 0.4466 0.5218; neighbours 1 O at 1.20 Å
O ×1 at 0.0631 0.0447 0.0245; neighbours 1 O at 1.20 Å
Volume 296.9 Å³ per formula unit, formation energy −1612 kJ/mol

---

AgRuO4
Space group I4_1/a (No. 88), 24 atoms in the conventional cell, origin choice 2
Cell: a = 5.152 Å, c = 11.700 Å
Ag ×4 at 0.5000 0.7500 0.6250; neighbours 8 O at 2.43–2.51 Å
Ru ×4 at 0.0000 0.2500 0.6250; neighbours 4 O at 1.74 Å
O ×16 at 0.8502 0.0074 0.7053; neighbours 1 Ru at 1.74 Å, 2 Ag at 2.43–2.51 Å
Volume 77.6 Å³ per formula unit, formation energy −271 kJ/mol
Same arrangement of atoms: AgIO4, AgTcO4, ZrSiO4, AgReO4